Li2Fe2Si2O7 polymorphs (computed, ±2 kcal/mol)

1) Ama2, 156.2 Å³ per formula unit, relative energy 12.1 kcal/mol; a = 13.118 Å, b = 9.814 Å, c = 4.854 Å
   Li: 4 to 5 O at 2.09–2.29 Å
   Fe: 4 O at 1.91–2.05 Å
   Si: 4 O at 1.61–1.65 Å
   O: 1 to 2 Si at 1.61–1.65 Å, 0 to 2 Fe at 1.91–2.05 Å, 0 to 2 Li at 2.09–2.29 Å
2) P2_1/c, 145.8 Å³ per formula unit, relative energy 3.2 kcal/mol; a = 5.409 Å, b = 13.175 Å, c = 9.761 Å, β = 123.0 °
   Li: 3 to 4 O at 1.95–2.26 Å
   Fe: 4 to 6 O at 1.96–2.42 Å
   Si: 4 O at 1.60–1.66 Å
   O: 1 to 2 Si at 1.60–1.66 Å, 1 to 3 Fe at 1.96–2.42 Å, 0 to 2 Li at 1.95–2.26 Å
3) P-1, 162.8 Å³ per formula unit, relative energy 1.9 kcal/mol; a = 5.286 Å, b = 5.329 Å, c = 7.080 Å, α = 69.5 °, β = 78.8 °, γ = 60.6 °
   Li: 4 O at 1.89–2.10 Å
   Fe: 4 O at 1.90–2.13 Å
   Si: 4 O at 1.61–1.64 Å
   O: 1 to 2 Si at 1.61–1.64 Å, 0 to 2 Li at 1.89–2.10 Å, 0 to 2 Fe at 1.90–2.13 Å
4) Cc, 135.7 Å³ per formula unit, relative energy 0.0 kcal/mol; a = 4.976 Å, b = 8.310 Å, c = 13.125 Å, β = 90.2 °
   Li: 4 O at 1.91–2.04 Å
   Fe: 5 to 6 O at 2.03–2.29 Å
   Si: 4 O at 1.60–1.68 Å
   O: 1 to 2 Si at 1.60–1.68 Å, 1 to 2 Fe at 2.03–2.29 Å, 0 to 2 Li at 1.91–2.04 Å

---

Li2Fe2Si3O9 polymorphs (±10 kJ/mol)

1) Pnma, 177.3 Å³ per formula unit, energy above the lowest 57.2 kJ/mol; a = 12.043 Å, b = 9.511 Å, c = 6.193 Å
   Li: 4 O at 1.97–2.10 Å
   Fe: 4 O at 1.99–2.20 Å
   Si: 4 O at 1.60–1.65 Å
   O: 1 to 2 Si at 1.60–1.65 Å, 0 to 2 Li at 1.97–2.10 Å, 0 to 2 Fe at 1.99–2.20 Å

2) P3_2, 172.4 Å³ per formula unit, energy above the lowest 0.0 kJ/mol; a = 9.987 Å, c = 11.974 Å
   Li: 4 to 5 O at 1.86–2.42 Å
   Fe: 5 to 6 O at 1.96–2.49 Å
   Si: 4 O at 1.58–1.66 Å
   O: 1 to 2 Si at 1.58–1.66 Å, 0 to 3 Fe at 1.96–2.49 Å, 0 to 4 Li at 1.86–2.42 Å

3) P2_1/c, 191.1 Å³ per formula unit, energy above the lowest 29.5 kJ/mol; a = 10.486 Å, b = 6.719 Å, c = 11.701 Å, β = 112.0 °
   Li: 3 to 4 O at 1.88–2.31 Å
   Fe: 4 O at 1.94–2.11 Å
   Si: 4 O at 1.60–1.65 Å
   O: 1 to 2 Si at 1.60–1.65 Å, 0 to 2 Fe at 1.94–2.11 Å, 0 to 2 Li at 1.88–2.31 Å

4) P2_1/c, 185.1 Å³ per formula unit, energy above the lowest 32.6 kJ/mol; a = 6.270 Å, b = 12.472 Å, c = 11.235 Å, β = 122.6 °
   Li: 4 O at 1.92–2.26 Å
   Fe: 4 O at 1.92–2.11 Å
   Si: 4 O at 1.59–1.65 Å
   O: 1 to 2 Si at 1.59–1.65 Å, 0 to 2 Li at 1.92–2.26 Å, 0 to 2 Fe at 1.92–2.11 Å